## Crystal structures of TaIr3 (computed, ±3 kJ/mol)

a) Pm-3m, 58.4 Å³ per formula unit, relative energy 0.0 kJ/mol; a = 3.881 Å
   Ta (0.000, 0.000, 0.000): 12 Ir at 2.74 Å, 6 Ta at 3.88 Å
   Ir (0.500, 0.500, 0.000): 8 Ir at 2.74 Å, 4 Ta at 2.74 Å
b) P6_3/mmc, 58.5 Å³ per formula unit, relative energy 0.6 kJ/mol; a = 5.518 Å, c = 4.434 Å
   Ta (0.667, 0.333, 0.250): 12 Ir at 2.74–2.76 Å, 6 Ta at 3.88 Å
   Ir (0.328, 0.164, 0.750): 8 Ir at 2.72–2.80 Å, 4 Ta at 2.74–2.76 Å


## Crystal structures of TbIr2Si2 (±0.8 kcal/mol)

a) I4/mmm, 81.0 Å³ per formula unit, relative energy 0.0 kcal/mol
   Tb: 10 Si at 3.11–3.74 Å, 8 Ir at 3.20 Å, 4 Tb at 4.05 Å
   Si: 4 Ir at 2.39 Å, 1 Si at 2.41 Å, 5 Tb at 3.11–3.74 Å
   Ir: 4 Si at 2.39 Å, 4 Ir at 2.86 Å, 4 Tb at 3.20 Å
b) P4/nmm, 82.0 Å³ per formula unit, relative energy 4.6 kcal/mol
   Tb: 9 Ir at 3.12–3.64 Å, 9 Si at 3.14–3.76 Å, 4 Tb at 4.10 Å
   Si: 4 Ir at 2.40 Å, 4 Tb at 3.15 Å
   Si: 5 Ir at 2.35–2.42 Å, 5 Tb at 3.14–3.76 Å
   Ir: 4 Si at 2.42 Å, 4 Ir at 2.90 Å, 4 Tb at 3.22 Å
   Ir: 5 Si at 2.35–2.40 Å, 5 Tb at 3.12–3.64 Å


## Crystal structures of TbIr2B2

A) Fddd, 72.0 Å³ per formula unit, relative energy 0.0 kcal/mol
   Tb: 10 B at 2.94–3.35 Å, 10 Ir at 3.03–4.01 Å, 4 Tb at 3.83 Å
   B: 4 Ir at 2.06–2.16 Å, 5 Tb at 2.94–3.35 Å
   Ir: 4 B at 2.06–2.16 Å, 3 Ir at 2.73 Å, 5 Tb at 3.03–4.01 Å

B) P4_2/m, 93.9 Å³ per formula unit, relative energy 62.3 kcal/mol
   Tb: 6 B at 2.72–3.01 Å, 6 Ir at 3.04 Å, 2 Tb at 3.77 Å
   B: 3 Ir at 2.05–2.09 Å, 3 Tb at 2.72–3.01 Å
   Ir: 3 B at 2.05–2.09 Å, 5 Ir at 2.82–2.96 Å, 3 Tb at 3.04 Å

C) I4_1/amd, 70.7 Å³ per formula unit, relative energy 40.2 kcal/mol
   Tb: 4 B at 2.80 Å, 8 Ir at 2.99–3.48 Å, 6 Tb at 3.21–4.11 Å
   B: 1 B at 1.86 Å, 5 Ir at 2.13–2.35 Å, 2 Tb at 2.80 Å
   Ir: 5 B at 2.13–2.35 Å, 4 Ir at 2.66–2.75 Å, 4 Tb at 2.99–3.48 Å


## Crystal structures of LiBa2TbIrO6 (±7 kJ/mol)

a) Immm, 152.7 Å³ per formula unit, relative energy 0.0 kJ/mol; a = 5.835 Å, b = 5.963 Å, c = 8.777 Å
   Ba (0.500, 0.000, 0.792): 12 O at 2.84–3.25 Å
   Li (0.000, 0.500, 0.000): 4 O at 2.00 Å
   Tb (0.000, 0.000, 0.500): 6 O at 2.17–2.34 Å
   Ir (0.000, 0.000, 0.000): 6 O at 2.00–2.05 Å
   O (0.729, 0.250, 0.500): 1 Li at 2.00 Å, 1 Ir at 2.00 Å, 1 Tb at 2.17 Å, 4 Ba at 2.84–3.25 Å
   O (0.500, 0.500, 0.733): 1 Ir at 2.05 Å, 1 Tb at 2.34 Å, 4 Ba at 2.93–3.03 Å

b) R3m, 155.5 Å³ per formula unit, relative energy 4.0 kJ/mol; a = 5.799 Å, c = 16.013 Å
   Ba (0.667, 0.333, 0.080): 12 O at 2.90–3.17 Å
   Ba (0.000, 0.000, 0.288): 9 O at 2.60–2.96 Å
   Li (0.000, 0.000, 0.129): 3 O at 1.82 Å
   Tb (0.333, 0.667, 0.171): 6 O at 2.17–2.33 Å
   Ir (0.667, 0.333, 0.324): 6 O at 1.98–2.09 Å
   O (0.159, 0.319, 0.075): 1 Li at 1.82 Å, 1 Ir at 2.09 Å, 1 Tb at 2.33 Å, 3 Ba at 2.60–2.90 Å
   O (0.508, 0.492, 0.251): 1 Ir at 1.98 Å, 1 Tb at 2.17 Å, 4 Ba at 2.96–3.17 Å

c) R3m, 155.1 Å³ per formula unit, relative energy 67.4 kJ/mol; a = 5.810 Å, c = 15.917 Å
   Ba (0.333, 0.667, 0.876): 9 O at 2.61–3.02 Å
   Ba (0.000, 0.000, 0.739): 12 O at 2.91–3.39 Å
   Li (0.667, 0.333, 0.701): 3 O at 1.86 Å
   Tb (0.667, 0.333, 0.852): 6 O at 2.14–2.37 Å
   Ir (0.333, 0.667, 0.670): 6 O at 1.99–2.07 Å
   O (0.005, 0.502, 0.749): 1 Li at 1.86 Å, 1 Ir at 2.07 Å, 1 Tb at 2.37 Å, 3 Ba at 2.61–2.91 Å
   O (0.843, 0.157, 0.928): 1 Ir at 1.99 Å, 1 Tb at 2.14 Å, 4 Ba at 2.91–3.39 Å


## Relaxed crystal structure (±0.05 eV per atom)

Tb3Ir2Ge3
Space group Cmcm (No. 63), 32 atoms in the conventional cell
Cell: a = 4.279 Å, b = 10.424 Å, c = 14.210 Å
Tb ×8 at 0.5000 0.0844 0.3894; neighbours 4 Ir at 2.98–3.25 Å, 7 Ge at 3.01–3.24 Å, 7 Tb at 3.50–4.28 Å
Tb ×4 at 0.5000 0.3609 0.2500; neighbours 5 Ge at 3.00–3.10 Å, 4 Ir at 3.07 Å, 8 Tb at 3.50–4.28 Å
Ge ×8 at 0.5000 0.3755 0.4650; neighbours 3 Ir at 2.47–2.66 Å, 1 Ge at 2.78 Å, 6 Tb at 3.01–3.24 Å
Ge ×4 at 0.0000 0.1585 0.2500; neighbours 2 Ir at 2.57 Å, 7 Tb at 3.00–3.10 Å
Ir ×8 at 0.5000 0.2009 0.8982; neighbours 4 Ge at 2.47–2.66 Å, 6 Tb at 2.98–3.25 Å
Volume 158.4 Å³ per formula unit, formation energy -7.86 eV per formula unit


## Crystal structures of Tb5Ir3 (±1.2 kcal/mol)

A) P6_3/mcm, 182.9 Å³ per formula unit, energy above the lowest 6.2 kcal/mol
   Tb: 6 Ir at 2.98 Å, 11 Tb at 3.08–4.78 Å
   Tb: 5 Ir at 2.85–3.28 Å, 10 Tb at 3.49–3.74 Å
   Ir: 9 Tb at 2.85–3.28 Å

B) P4/ncc, 185.4 Å³ per formula unit, energy above the lowest 0.0 kcal/mol
   Tb: 5 Ir at 2.88–3.12 Å, 10 Tb at 3.40–4.05 Å
   Tb: 4 Ir at 2.84 Å, 10 Tb at 3.13–4.05 Å
   Ir: 8 Tb at 2.84–3.12 Å
   Ir: 8 Tb at 2.90–2.95 Å, 2 Ir at 3.13 Å


## TbTIr2 in Fm-3m (No. 225): T = Pm, Dy, Er, Tm and Lu (±0.05 eV/atom)

| compound | a (Å) | T–Ir distance (Å) | energy of formation (eV/atom) |
| --- | --- | --- | --- |
| TbPmIr2 | 6.877 | 2.98 | -0.669 |
| TbDyIr2 | 6.801 | 2.94 | -0.762 |
| TbErIr2 | 6.775 | 2.93 | -0.791 |
| TbTmIr2 | 6.761 | 2.93 | -0.797 |
| TbLuIr2 | 6.738 | 2.92 | -0.812 |


## Crystal structures of Ir3Te8 (±7 meV/atom)

1) P-1, 261.8 Å³ per formula unit, relative energy 13 meV/atom
   Te: 1 to 3 Ir at 2.63–2.69 Å, 1 Te at 2.80–2.88 Å
   Ir: 6 Te at 2.63–2.69 Å
2) R-3, 262.5 Å³ per formula unit, relative energy 0 meV/atom
   Te: 2 to 3 Ir at 2.65–2.67 Å, 1 Te at 2.84–2.90 Å
   Ir: 6 Te at 2.65–2.67 Å


## Mixtures of solids and their lowest-energy products at 0 K

IrTe2 + Na2Te: no products of lower energy found
CeCl3 + Tc: no products of lower energy found


3 IrTe2 + 4 Pr -> 3 Ir + 2 Pr2Te3   −329 ± 11 kcal/mol
ZnTe + MoTe2: no products of lower energy found
PtTe2 + 2 Pb -> PbTe + PtPbTe   −14 ± 4 kcal/mol
3 RuSe2 + 4 Dy -> 3 Ru + 2 Dy2Se3   −384 ± 11 kcal/mol
2 YbBr3 + Mg -> MgBr2 + 2 YbBr2   −73 ± 4 kcal/mol
RbBr + Eu: no products of lower energy found
GaF3 + IrF4: no products of lower energy found
CdI2 + Ca -> Cd + CaI2   −79 ± 1.8 kcal/mol